## Crystal structures of MgSn8P4O18 (computed, machine-learned potential, ±7 meV/atom)

a) P1, 550.5 Å³ per formula unit, relative energy 0 meV/atom; a = 7.604 Å, b = 7.672 Å, c = 10.233 Å, α = 84.7 °, β = 80.8 °, γ = 69.2 °
   Mg: 4 O at 1.96–2.03 Å
   Sn: 2 to 3 O at 2.04–2.72 Å
   P: 4 O at 1.52–1.56 Å
   O: 0 to 1 P at 1.52–1.56 Å, 0 to 1 Mg at 1.96–2.03 Å, 1 to 2 Sn at 2.04–2.72 Å

b) P-1, 487.0 Å³ per formula unit, relative energy 9 meV/atom; a = 7.410 Å, b = 8.064 Å, c = 9.705 Å, α = 89.2 °, β = 72.7 °, γ = 62.7 °
   Mg: 4 O at 2.15 Å
   Sn: 2 to 4 O at 2.07–2.90 Å
   P: 4 O at 1.52–1.59 Å
   O: 0 to 1 P at 1.52–1.59 Å, 1 to 3 Sn at 2.07–2.90 Å, 0 to 1 Mg at 2.15 Å

c) P1, 540.1 Å³ per formula unit, relative energy 34 meV/atom; a = 7.081 Å, b = 7.800 Å, c = 10.982 Å, α = 76.2 °, β = 82.1 °, γ = 66.7 °
   Mg: 4 O at 2.04–2.13 Å
   Sn: 2 to 4 O at 2.04–2.81 Å
   P: 4 O at 1.49–1.58 Å
   O: 0 to 1 P at 1.49–1.58 Å, 0 to 1 Mg at 2.04–2.13 Å, 1 to 3 Sn at 2.04–2.81 Å

* * *

## Relaxed crystal structures (±0.03 eV/atom)

### SnVPO5
Space group P-1 (No. 2), 16 atoms in the conventional cell
Cell: a = 5.228 Å, b = 6.527 Å, c = 6.828 Å, α = 113.13 °, β = 107.79 °, γ = 95.04 °
V ×2 at 0.8402 0.3651 0.2398
Sn ×2 at 0.4074 0.2215 0.4646
P ×2 at 0.8258 0.8084 0.1055
O ×2 at 0.2234 0.4976 0.4614
O ×2 at 0.9022 0.0659 0.2724
O ×2 at 0.9289 0.2529 0.9644
O ×2 at 0.7630 0.6654 0.2254
O ×2 at 0.5712 0.7614 0.8930
Volume 99.1 Å³ per formula unit, formation energy -2.333 eV/atom

---

### ZnSnP2O7
Space group P2_1/c (No. 14), 44 atoms in the conventional cell
Cell: a = 6.978 Å, b = 9.341 Å, c = 9.167 Å, β = 109.93 °
Zn ×4 at 0.3184 0.9479 0.2095
Sn ×4 at 0.8013 0.1119 0.4403
P ×4 at 0.9036 0.7642 0.7317
P ×4 at 0.4841 0.2070 0.0358
O ×4 at 0.2742 0.1822 0.8997
O ×4 at 0.8586 0.5771 0.2209
O ×4 at 0.5057 0.3598 0.0924
O ×4 at 0.0820 0.1963 0.6167
O ×4 at 0.4938 0.0973 0.1585
O ×4 at 0.6496 0.3169 0.4596
O ×4 at 0.0977 0.7680 0.1939
Volume 140.4 Å³ per formula unit, formation energy -2.237 eV/atom

---

### ZnSnP2O7
Space group P-1 (No. 2), 22 atoms in the conventional cell
Cell: a = 6.791 Å, b = 6.856 Å, c = 7.104 Å, α = 69.01 °, β = 85.10 °, γ = 74.29 °
Zn ×2 at 0.2098 0.9550 0.5869
Sn ×2 at 0.2696 0.2832 0.9018
P ×2 at 0.8175 0.1927 0.7926
P ×2 at 0.3652 0.3352 0.3297
O ×2 at 0.3145 0.5735 0.3413
O ×2 at 0.9670 0.2218 0.9168
O ×2 at 0.4153 0.7084 0.7417
O ×2 at 0.6587 0.8132 0.4567
O ×2 at 0.0807 0.9057 0.3676
O ×2 at 0.3331 0.9301 0.0849
O ×2 at 0.7877 0.6692 0.8106
Volume 148.6 Å³ per formula unit, formation energy -2.227 eV/atom

---

### ZnSnP4O12
Space group C2/c (No. 15), 72 atoms in the conventional cell
Cell: a = 12.326 Å, b = 8.492 Å, c = 10.594 Å, β = 119.47 °
Zn ×4 at 0.0000 0.9846 0.2500
Sn ×4 at 0.2500 0.7500 0.5000
P ×8 at 0.6866 0.0018 0.1827
P ×8 at 0.0106 0.7461 0.9848
O ×8 at 0.6097 0.8402 0.1409
O ×8 at 0.1097 0.6070 0.0418
O ×8 at 0.1870 0.5677 0.3109
O ×8 at 0.8066 0.9628 0.1870
O ×8 at 0.9784 0.7946 0.0984
O ×8 at 0.0510 0.8652 0.9158
Volume 241.4 Å³ per formula unit, formation energy -2.236 eV/atom

* * *

## Relaxed crystal structures (±0.03 eV per atom)

### LiSn4P3O12
Space group P6_3 (No. 173), 40 atoms in the conventional cell
Cell: a = 9.637 Å, c = 7.139 Å
Li ×2; neighbours 6 O at 2.24–2.44 Å
Sn ×6; neighbours 4 O at 2.12–2.85 Å
Sn ×2; neighbours 6 O at 2.19–2.91 Å
P ×6; neighbours 4 O at 1.53 Å
O ×6; neighbours 1 P at 1.53 Å, 1 Sn at 2.19 Å, 1 Li at 2.24 Å
O ×6; neighbours 1 P at 1.54 Å, 2 Sn at 2.14–2.85 Å
O ×6; neighbours 1 P at 1.54 Å, 2 Sn at 2.17–2.91 Å
O ×6; neighbours 1 P at 1.54 Å, 1 Sn at 2.12 Å, 1 Li at 2.44 Å
Volume 287.1 Å³ per formula unit, formation energy -43.20 eV per formula unit

### LiSnP4O12
Space group C2 (No. 5), 72 atoms in the conventional cell
Cell: a = 11.950 Å, b = 8.390 Å, c = 10.055 Å, β = 116.72 °
Li ×4; neighbours 6 O at 1.93–2.47 Å
Sn ×2; neighbours 6 O at 2.35–2.50 Å
Sn ×2; neighbours 6 O at 2.03–2.06 Å
P ×4; neighbours 4 O at 1.45–1.61 Å
P ×4; neighbours 4 O at 1.47–1.60 Å
P ×4; neighbours 4 O at 1.46–1.63 Å
P ×4; neighbours 4 O at 1.46–1.58 Å
O ×4; neighbours 1 P at 1.45 Å, 1 Li at 2.08 Å
O ×4; neighbours 1 P at 1.47 Å, 1 Li at 1.94 Å, 1 Sn at 2.50 Å
O ×4; neighbours 2 P at 1.60 Å
O ×4; neighbours 1 P at 1.51 Å, 1 Sn at 2.03 Å
O ×4; neighbours 1 P at 1.48 Å, 1 Li at 1.93 Å, 1 Sn at 2.39 Å
O ×4; neighbours 2 P at 1.57–1.63 Å
O ×4; neighbours 1 P at 1.53 Å, 1 Sn at 2.06 Å, 1 Li at 2.41 Å
O ×4; neighbours 1 P at 1.46 Å, 1 Li at 2.05 Å
O ×4; neighbours 1 P at 1.53 Å, 1 Sn at 2.04 Å, 1 Li at 2.47 Å
O ×4; neighbours 2 P at 1.56–1.62 Å
O ×4; neighbours 2 P at 1.58 Å
O ×4; neighbours 1 P at 1.46 Å, 1 Sn at 2.35 Å
Volume 225.1 Å³ per formula unit, formation energy -42.14 eV per formula unit

### LiSnP4O12
Space group P2_1/c (No. 14), 72 atoms in the conventional cell
Cell: a = 7.250 Å, b = 13.180 Å, c = 11.665 Å, β = 125.34 °
Li ×4; neighbours 4 O at 1.88–2.22 Å
Sn ×4; neighbours 6 O at 2.01–2.90 Å
P ×4; neighbours 4 O at 1.49–1.58 Å
P ×4; neighbours 4 O at 1.47–1.60 Å
P ×4; neighbours 4 O at 1.46–1.59 Å
P ×4; neighbours 4 O at 1.47–1.59 Å
O ×4; neighbours 1 P at 1.51 Å, 1 Sn at 2.14 Å
O ×4; neighbours 1 P at 1.52 Å, 1 Sn at 2.20 Å
O ×4; neighbours 1 P at 1.51 Å, 1 Sn at 2.01 Å
O ×4; neighbours 1 P at 1.49 Å, 1 Li at 2.22 Å, 1 Sn at 2.32 Å
O ×4; neighbours 2 P at 1.58–1.60 Å
O ×4; neighbours 1 P at 1.46 Å, 1 Li at 1.92 Å
O ×4; neighbours 1 P at 1.49 Å, 1 Sn at 2.13 Å
O ×4; neighbours 2 P at 1.56 Å
O ×4; neighbours 1 P at 1.47 Å, 1 Li at 1.88 Å, 1 Sn at 2.90 Å
O ×4; neighbours 2 P at 1.58 Å
O ×4; neighbours 2 P at 1.59 Å
O ×4; neighbours 1 P at 1.47 Å, 1 Li at 1.97 Å
Volume 227.3 Å³ per formula unit, formation energy -40.89 eV per formula unit

### Li2Sn3P4O14
Space group P-1 (No. 2), 46 atoms in the conventional cell
Cell: a = 5.676 Å, b = 6.922 Å, c = 16.569 Å, α = 89.58 °, β = 86.82 °, γ = 74.29 °
Li ×2; neighbours 4 O at 1.91–2.14 Å
Li ×2; neighbours 4 O at 1.89–2.25 Å
Sn ×2; neighbours 6 O at 2.18–2.90 Å
Sn ×2; neighbours 4 O at 2.11–2.89 Å
Sn ×2; neighbours 6 O at 2.11–2.85 Å
P ×2; neighbours 4 O at 1.51–1.62 Å
P ×2; neighbours 4 O at 1.51–1.60 Å
P ×2; neighbours 4 O at 1.50–1.61 Å
P ×2; neighbours 4 O at 1.51–1.62 Å
O ×2; neighbours 1 P at 1.53 Å, 2 Sn at 2.17–2.85 Å
O ×2; neighbours 1 P at 1.50 Å, 2 Li at 1.91–2.25 Å
O ×2; neighbours 1 P at 1.51 Å, 1 Sn at 2.11 Å
O ×2; neighbours 1 P at 1.51 Å, 2 Li at 1.89–1.94 Å
O ×2; neighbours 1 P at 1.51 Å, 2 Sn at 2.18–2.73 Å
O ×2; neighbours 1 P at 1.53 Å, 2 Sn at 2.19–2.72 Å
O ×2; neighbours 1 P at 1.51 Å, 2 Sn at 2.39–2.89 Å
O ×2; neighbours 2 P at 1.61–1.62 Å
O ×2; neighbours 1 P at 1.52 Å, 2 Sn at 2.27–2.79 Å
O ×2; neighbours 1 P at 1.52 Å, 3 Li at 2.03–2.14 Å
O ×2; neighbours 2 P at 1.60 Å, 1 Sn at 2.90 Å
O ×2; neighbours 1 P at 1.54 Å, 1 Li at 2.12 Å, 1 Sn at 2.18 Å
O ×2; neighbours 1 P at 1.51 Å, 2 Sn at 2.30–2.86 Å
O ×2; neighbours 1 P at 1.51 Å, 1 Sn at 2.11 Å
Volume 312.9 Å³ per formula unit, formation energy -52.06 eV per formula unit

### Li10SnP2O12
Space group Cc (No. 9), 100 atoms in the conventional cell
Cell: a = 9.740 Å, b = 9.696 Å, c = 10.749 Å, β = 92.14 °
Li ×4; neighbours 4 O at 1.89–2.21 Å
Li ×4; neighbours 5 O at 1.98–2.32 Å
Li ×4; neighbours 4 O at 1.97–2.13 Å
Li ×4; neighbours 4 O at 1.83–2.39 Å
Li ×4; neighbours 4 O at 1.89–2.10 Å
Li ×4; neighbours 5 O at 1.90–2.47 Å
Li ×4; neighbours 4 O at 1.85–1.96 Å
Li ×4; neighbours 4 O at 1.95–2.00 Å
Li ×4; neighbours 4 O at 1.92–2.12 Å
Li ×4; neighbours 4 O at 1.90–2.11 Å
Sn ×4; neighbours 4 O at 1.94–1.97 Å
P ×4; neighbours 4 O at 1.52–1.56 Å
P ×4; neighbours 4 O at 1.53–1.55 Å
O ×4; neighbours 1 P at 1.55 Å, 3 Li at 1.97–1.99 Å
O ×4; neighbours 1 P at 1.54 Å, 3 Li at 1.89–2.22 Å
O ×4; neighbours 1 P at 1.53 Å, 3 Li at 1.93–2.47 Å
O ×4; neighbours 1 P at 1.54 Å, 3 Li at 1.85–1.97 Å
O ×4; neighbours 1 P at 1.56 Å, 4 Li at 1.92–2.32 Å
O ×4; neighbours 1 P at 1.54 Å, 3 Li at 1.90–2.06 Å
O ×4; neighbours 1 Sn at 1.97 Å, 5 Li at 2.00–2.39 Å
O ×4; neighbours 1 Sn at 1.94 Å, 4 Li at 2.02–2.11 Å
O ×4; neighbours 1 P at 1.52 Å, 2 Li at 1.83–1.89 Å
O ×4; neighbours 1 P at 1.55 Å, 3 Li at 1.89–2.13 Å
O ×4; neighbours 5 Li at 1.93–2.21 Å, 1 Sn at 1.97 Å
O ×4; neighbours 1 Sn at 1.94 Å, 4 Li at 1.97–2.05 Å
Volume 253.6 Å³ per formula unit, formation energy -59.74 eV per formula unit

### LiSnP4O12
Space group Pbcn (No. 60), 72 atoms in the conventional cell
Cell: a = 12.795 Å, b = 8.234 Å, c = 9.730 Å
Li ×4; neighbours 4 O at 1.87–2.09 Å
Sn ×4; neighbours 6 O at 2.17–2.22 Å
P ×8; neighbours 4 O at 1.46–1.60 Å
P ×8; neighbours 4 O at 1.49–1.58 Å
O ×8; neighbours 1 P at 1.51 Å, 1 Li at 2.09 Å, 1 Sn at 2.17 Å
O ×8; neighbours 1 P at 1.49 Å, 1 Sn at 2.22 Å
O ×8; neighbours 1 P at 1.46 Å, 1 Li at 1.87 Å
O ×8; neighbours 1 P at 1.50 Å, 1 Sn at 2.20 Å
O ×8; neighbours 2 P at 1.58 Å
O ×8; neighbours 2 P at 1.58–1.60 Å
Volume 256.3 Å³ per formula unit, formation energy -41.08 eV per formula unit

* * *

## GSnP14 in Pnma (No. 62): G = Zn, Cd and Hg (±0.05 eV/atom)

compound,a (Å),b (Å),c (Å),volume per formula unit (Å³),energy of formation (eV/atom)
ZnSnP14,12.508,9.769,10.447,319.1,-0.086
CdSnP14,12.753,9.804,10.714,334.9,-0.063
HgSnP14,12.709,9.805,10.656,331.9,-0.032

* * *

## Average Li voltages between lowest structures, 0 K (±0.14 V)

{"composition without Li": "Sn3P4O14", "step": "Sn3P4O14 to Li2Sn3P4O14", "Li per unit of it": "0 to 2", "voltage against Li metal (V)": "2.59"}

* * *

## Crystal structures of SnPO4 (±7 meV/atom)

A) Pna2_1, 83.7 Å³ per formula unit, relative energy 52 meV/atom
   Sn: 3 to 6 O at 1.95–2.50 Å
   P: 4 O at 1.50–1.58 Å
   O: 1 P at 1.50–1.58 Å, 1 to 2 Sn at 1.95–2.50 Å
B) P2_1/m, 79.3 Å³ per formula unit, relative energy 60 meV/atom
   Sn: 6 O at 1.98–2.91 Å
   P: 4 O at 1.48–1.56 Å
   O: 1 P at 1.48–1.56 Å, 1 to 2 Sn at 1.98–2.91 Å
C) P1, 74.8 Å³ per formula unit, relative energy 0 meV/atom
   Sn: 5 to 6 O at 1.99–2.83 Å
   P: 4 O at 1.52–1.57 Å
   O: 1 P at 1.52–1.57 Å, 1 to 2 Sn at 1.99–2.83 Å
D) Cc, 88.6 Å³ per formula unit, relative energy 118 meV/atom
   Sn: 4 to 6 O at 1.96–2.93 Å
   P: 4 O at 1.51–1.59 Å
   O: 1 P at 1.51–1.59 Å, 1 to 2 Sn at 1.96–2.93 Å